## Crystal structures (computed, machine-learned potential, ±0.03 eV/atom)

LuSeF
Space group P6_3/mmc (No. 194), 12 atoms in the conventional cell
Cell: a = 3.989 Å, c = 17.361 Å
Lu ×2 at 0.6667 0.3333 0.7500; neighbours 6 F at 2.30 Å, 2 Se at 2.79 Å
Lu ×2 at 0.0000 0.0000 0.5000; neighbours 6 Se at 2.77 Å
Se ×4 at 0.6667 0.3333 0.5890; neighbours 4 Lu at 2.77–2.79 Å
F ×2 at 0.6667 0.3333 0.2500; neighbours 3 Lu at 2.30 Å
F ×2 at 0.0000 0.0000 0.7500; neighbours 3 Lu at 2.30 Å
Volume 59.8 Å³ per formula unit, formation energy -3.087 eV/atom
Same arrangement of atoms: YbSF, YSF, TmSeF

---

BaAlF5
Space group P2_1/c (No. 14), 56 atoms in the conventional cell
Cell: a = 5.114 Å, b = 19.467 Å, c = 8.862 Å, β = 122.36 °
Ba ×4 at 0.4501 0.4603 0.2389; neighbours 13 F at 2.61–3.27 Å
Ba ×4 at 0.2172 0.2705 0.4757; neighbours 11 F at 2.58–3.32 Å
Al ×4 at 0.7176 0.1313 0.4703; neighbours 6 F at 1.75–1.87 Å
Al ×4 at 0.0815 0.6071 0.3514; neighbours 6 F at 1.77–1.85 Å
F ×4 at 0.5383 0.1546 0.5847; neighbours 1 Al at 1.75 Å, 2 Ba at 2.65–2.78 Å
F ×4 at 0.0844 0.1607 0.6459; neighbours 1 Al at 1.77 Å, 3 Ba at 2.84–2.94 Å
F ×4 at 0.3715 0.7110 0.1461; neighbours 1 Al at 1.78 Å, 3 Ba at 2.84–3.06 Å
F ×4 at 0.7895 0.4542 0.0592; neighbours 1 Al at 1.79 Å, 3 Ba at 2.79–2.92 Å
F ×4 at 0.9295 0.3842 0.4528; neighbours 1 Al at 1.77 Å, 2 Ba at 2.60 Å
F ×4 at 0.8677 0.0173 0.1161; neighbours 1 Al at 1.77 Å, 3 Ba at 2.79–3.20 Å
F ×4 at 0.0975 0.9006 0.6493; neighbours 2 Al at 1.84–1.87 Å, 2 Ba at 3.11–3.27 Å
F ×4 at 0.5113 0.3836 0.5159; neighbours 1 Al at 1.77 Å, 2 Ba at 2.58–2.74 Å
F ×4 at 0.3428 0.4048 0.7844; neighbours 2 Al at 1.85–1.87 Å, 1 Ba at 2.88 Å
F ×4 at 0.9712 0.3026 0.6823; neighbours 1 Al at 1.78 Å, 3 Ba at 2.62–3.32 Å
Volume 93.2 Å³ per formula unit, formation energy -4.099 eV/atom

---

Fe3B7IO13
Space group R3c (No. 161), 144 atoms in the conventional cell
Cell: a = 8.803 Å, c = 20.763 Å
Fe ×18 at 0.5070 0.5073 0.0169; neighbours 4 O at 1.97–2.18 Å, 2 I at 3.02–3.13 Å
B ×18 at 0.5187 0.7080 0.1557; neighbours 4 O at 1.44–1.51 Å, 1 B at 1.97 Å
B ×18 at 0.4807 0.9750 0.2563; neighbours 4 O at 1.43–1.50 Å, 1 B at 1.97 Å
B ×6 at 0.3333 0.6667 0.7752; neighbours 3 O at 1.36 Å
I ×6 at 0.3333 0.6667 0.9382; neighbours 6 Fe at 3.02–3.13 Å
O ×18 at 0.6621 0.1218 0.2545; neighbours 2 B at 1.47–1.49 Å, 1 Fe at 1.97 Å
O ×18 at 0.8499 0.8412 0.1098; neighbours 2 B at 1.36–1.50 Å, 1 Fe at 2.14 Å
O ×18 at 0.2455 0.2868 0.0344; neighbours 2 B at 1.43 Å, 1 Fe at 2.17 Å
O ×18 at 0.9672 0.4003 0.3152; neighbours 2 B at 1.46–1.48 Å, 1 Fe at 2.18 Å
O ×6 at 0.3333 0.6667 0.6680; neighbours 3 B at 1.51 Å
Volume 232.2 Å³ per formula unit, formation energy -2.217 eV/atom

---

## Crystal structure (±5 kJ/mol per atom)

### Cs3HP3O9
Space group P-1 (No. 2), 32 atoms in the conventional cell
Cell: a = 7.853 Å, b = 7.997 Å, c = 10.261 Å, α = 68.71 °, β = 84.78 °, γ = 82.04 °
Cs ×2 at 0.6204 0.3008 0.3758; neighbours 8 O at 2.94–3.82 Å, 2 H at 3.06–3.20 Å
Cs ×2 at 0.7576 0.2400 0.9795; neighbours 12 O at 3.05–3.90 Å
Cs ×2 at 0.1030 0.2290 0.6500; neighbours 7 O at 2.95–3.65 Å, 2 H at 3.13–3.35 Å
P ×2 at 0.7389 0.7295 0.0006; neighbours 4 O at 1.48–1.62 Å
P ×2 at 0.0778 0.2703 0.2589; neighbours 4 O at 1.48–1.62 Å
P ×2 at 0.3678 0.0009 0.2704; neighbours 4 O at 1.48–1.62 Å
H ×2 at 0.2826 0.5261 0.4076; neighbours 4 Cs at 3.06–3.35 Å
O ×2 at 0.3946 0.1244 0.1083; neighbours 2 P at 1.61 Å, 2 Cs at 3.14–3.71 Å
O ×2 at 0.1532 0.3654 0.1014; neighbours 2 P at 1.61 Å, 2 Cs at 3.12–3.83 Å
O ×2 at 0.2708 0.8478 0.2866; neighbours 1 P at 1.48 Å, 3 Cs at 3.05–3.38 Å
O ×2 at 0.4636 0.0338 0.6651; neighbours 1 P at 1.48 Å, 4 Cs at 3.02–3.90 Å
O ×2 at 0.1481 0.1728 0.9517; neighbours 1 P at 1.48 Å, 3 Cs at 3.01–3.11 Å
O ×2 at 0.0383 0.4092 0.3244; neighbours 1 P at 1.48 Å, 4 Cs at 3.05–3.76 Å
O ×2 at 0.9427 0.1580 0.2589; neighbours 1 P at 1.48 Å, 3 Cs at 2.95–3.15 Å
O ×2 at 0.6362 0.5928 0.1011; neighbours 1 P at 1.48 Å, 3 Cs at 2.94–3.47 Å
O ×2 at 0.2492 0.1437 0.3291; neighbours 2 P at 1.62 Å, 3 Cs at 3.47–3.82 Å
Volume 297.0 Å³ per formula unit, formation energy -3472 kJ/mol